## Relaxed crystal structure (computed, machine-learned potential, ±3 kJ/mol per atom)

Sr2AlTaO6
Space group Fm-3m (No. 225), 40 atoms in the conventional cell
Cell: a = 7.756 Å
Sr ×8 at 0.7500 0.2500 0.7500; neighbours 12 O at 2.74 Å
Ta ×4 at 0.5000 0.5000 0.0000; neighbours 6 O at 1.97 Å
Al ×4 at 0.5000 0.5000 0.5000; neighbours 6 O at 1.91 Å
O ×24 at 0.2543 0.5000 0.5000; neighbours 1 Al at 1.91 Å, 1 Ta at 1.97 Å, 4 Sr at 2.74 Å
Volume 116.6 Å³ per formula unit, formation energy -3335 kJ/mol